# Polymorphs of LaMnCrO6 (computed, ±6 kJ/mol)

a) P1, 105.2 Å³ per formula unit, energy above the lowest 99.1 kJ/mol; a = 5.249 Å, b = 5.249 Å, c = 5.343 Å, α = 119.3 °, β = 90.1 °, γ = 119.9 °
   La: 12 O at 2.48–2.79 Å
   Mn: 6 O at 1.78–2.03 Å
   Cr: 6 O at 1.73–2.03 Å
   O: 1 Mn at 1.78–2.03 Å, 1 Cr at 1.73–2.03 Å, 2 La at 2.48–2.79 Å

b) Amm2, 105.3 Å³ per formula unit, energy above the lowest 0.0 kJ/mol; a = 5.224 Å, b = 5.456 Å, c = 7.388 Å
   La: 10 O at 2.59–2.70 Å
   Mn: 6 O at 1.77–1.92 Å
   Cr: 6 O at 1.59–2.11 Å
   O: 1 Mn at 1.77–1.92 Å, 1 Cr at 1.59–2.11 Å, 0 to 2 La at 2.59–2.70 Å

# Polymorphs of LaMo8O14 (±4 kcal/mol)

A) P1, 257.0 Å³ per formula unit, relative energy 24.0 kcal/mol
   La: 12 O at 2.46–3.16 Å
   Mo: 5 to 6 O at 1.87–2.21 Å, 3 to 6 Mo at 2.54–2.88 Å
   O: 2 to 4 Mo at 1.87–2.21 Å, 0 to 1 La at 2.46–3.16 Å

B) Pna2_1, 254.2 Å³ per formula unit, relative energy 0.0 kcal/mol
   La: 12 O at 2.48–3.11 Å
   Mo: 5 to 6 O at 1.93–2.17 Å, 3 to 6 Mo at 2.55–2.86 Å
   O: 2 to 4 Mo at 1.93–2.17 Å, 0 to 1 La at 2.48–3.11 Å

# Polymorphs of LaN (±7 meV/atom)

a) P4/nmm, 35.8 Å³ per formula unit, energy above the lowest 191 meV/atom
   La: 8 N at 2.43–3.45 Å
   N: 8 La at 2.43–3.45 Å
b) Cm, 37.0 Å³ per formula unit, energy above the lowest 0 meV/atom
   La: 6 N at 2.50–2.85 Å
   N: 6 La at 2.50–2.85 Å
c) P6_3mc, 43.0 Å³ per formula unit, energy above the lowest 67 meV/atom
   La: 5 N at 2.45–3.13 Å
   N: 5 La at 2.45–3.13 Å
d) Fm-3m, 36.9 Å³ per formula unit, energy above the lowest 6 meV/atom
   La: 6 N at 2.64 Å
   N: 6 La at 2.64 Å